Relaxed crystal structure (calculated, ±3 kJ/mol per atom)

### Na2NiZrP4O14
Space group P1 (No. 1), 22 atoms in the conventional cell
Cell: a = 6.471 Å, b = 6.502 Å, c = 6.845 Å, α = 65.74 °, β = 85.23 °, γ = 81.45 °
Na ×1; neighbours 6 O at 2.18–2.98 Å
Na ×1; neighbours 6 O at 2.24–2.74 Å
Zr ×1; neighbours 6 O at 2.04–2.14 Å
Ni ×1; neighbours 6 O at 2.01–2.29 Å
P ×1; neighbours 4 O at 1.47–1.59 Å
P ×1; neighbours 4 O at 1.50–1.57 Å
P ×1; neighbours 4 O at 1.47–1.57 Å
P ×1; neighbours 4 O at 1.49–1.61 Å
O ×1; neighbours 1 P at 1.52 Å, 1 Zr at 2.04 Å
O ×1; neighbours 1 P at 1.50 Å, 1 Ni at 2.07 Å, 1 Na at 2.57 Å
O ×1; neighbours 1 P at 1.51 Å, 1 Ni at 2.04 Å, 1 Na at 2.27 Å
O ×1; neighbours 1 P at 1.47 Å, 2 Na at 2.18–2.24 Å
O ×1; neighbours 1 P at 1.50 Å, 1 Ni at 2.01 Å, 1 Na at 2.43 Å
O ×1; neighbours 2 P at 1.57–1.59 Å
O ×1; neighbours 1 P at 1.57 Å, 1 Zr at 2.14 Å, 1 Ni at 2.21 Å, 1 Na at 2.98 Å
O ×1; neighbours 2 P at 1.57–1.61 Å
O ×1; neighbours 1 P at 1.55 Å, 1 Zr at 2.14 Å, 1 Ni at 2.29 Å, 1 Na at 2.74 Å
O ×1; neighbours 1 P at 1.55 Å, 1 Zr at 2.06 Å, 1 Na at 2.57 Å
O ×1; neighbours 1 P at 1.52 Å, 1 Zr at 2.08 Å
O ×1; neighbours 1 P at 1.55 Å, 1 Zr at 2.06 Å, 1 Na at 2.65 Å
O ×1; neighbours 1 P at 1.47 Å, 2 Na at 2.24–2.29 Å
O ×1; neighbours 1 P at 1.49 Å, 1 Ni at 2.04 Å, 1 Na at 2.68 Å
Volume 259.6 Å³ per formula unit, formation energy −5565 kJ/mol

* * *

Crystal structures of Mg6ZrNi (±7 meV/atom)

a) Amm2, 162.0 Å³ per formula unit, energy above the lowest 0 meV/atom; a = 4.625 Å, b = 9.810 Å, c = 7.140 Å
   Mg (0.500, 0.737, 0.370): 8 Mg at 2.92–3.29 Å, 2 Zr at 3.02–3.06 Å
   Mg (0.500, 0.000, 0.160): 2 Ni at 2.84 Å, 10 Mg at 2.98–3.52 Å, 1 Zr at 3.08 Å
   Mg (0.000, 0.232, 0.617): 2 Ni at 2.79–3.28 Å, 8 Mg at 2.92–3.52 Å, 2 Zr at 3.25 Å
   Mg (0.000, 0.500, 0.387): 10 Mg at 2.98–3.29 Å, 2 Zr at 3.13 Å
   Zr (0.500, 0.000, 0.592): 2 Ni at 2.73 Å, 11 Mg at 3.02–3.25 Å
   Ni (0.000, 0.000, 0.390): 2 Zr at 2.73 Å, 6 Mg at 2.79–3.28 Å
b) Amm2, 161.9 Å³ per formula unit, energy above the lowest 52 meV/atom; a = 4.833 Å, b = 5.835 Å, c = 11.483 Å
   Mg (0.500, 0.247, 0.434): 1 Ni at 2.82 Å, 8 Mg at 2.88–3.22 Å, 2 Zr at 3.20–3.24 Å
   Mg (0.000, 0.749, 0.082): 7 Mg at 2.90–3.26 Å, 2 Ni at 2.91 Å, 2 Zr at 3.06 Å
   Mg (0.000, 0.000, 0.336): 10 Mg at 2.94–3.26 Å, 2 Zr at 2.97 Å
   Mg (0.000, 0.500, 0.301): 8 Mg at 2.90–3.22 Å, 2 Ni at 3.00 Å
   Zr (0.500, 0.000, 0.185): 2 Ni at 2.95 Å, 10 Mg at 2.97–3.24 Å
   Ni (0.500, 0.500, 0.146): 8 Mg at 2.82–3.00 Å, 2 Zr at 2.95 Å

* * *

Relaxed crystal structure (±5 kJ/mol per atom)

Zr3V2Ni4
Space group P-1 (No. 2), 18 atoms in the conventional cell
Cell: a = 4.926 Å, b = 4.998 Å, c = 12.360 Å, α = 89.33 °, β = 88.95 °, γ = 61.32 °
Zr ×2 at 0.3499 0.3408 0.7874
Zr ×2 at 0.9866 0.0015 0.1268
Zr ×2 at 0.6684 0.6732 0.4587
V ×1 at 0.5000 0.5000 0.0000
V ×2 at 0.1620 0.1680 0.3337
V ×1 at 0.0000 0.5000 0.0000
Ni ×2 at 0.6644 0.1637 0.3365
Ni ×2 at 0.3267 0.3287 0.1689
Ni ×1 at 0.0000 0.0000 0.5000
Ni ×1 at 0.5000 0.0000 0.0000
Ni ×2 at 0.1642 0.6648 0.3352
Volume 133.5 Å³ per formula unit, formation energy -259 kJ/mol

* * *

Crystal structures of Mg14ZrNi (±7 meV/atom)

1) Amm2, 341.5 Å³ per formula unit, energy above the lowest 0 meV/atom
   Mg: 8 to 12 Mg at 2.89–3.41 Å, 0 to 1 Ni at 2.81–2.95 Å, 0 to 2 Zr at 3.03–3.20 Å
   Zr: 10 Mg at 3.03–3.20 Å, 2 Ni at 3.08 Å
   Ni: 8 Mg at 2.81–2.95 Å, 2 Zr at 3.08 Å
2) P-6m2, 340.5 Å³ per formula unit, energy above the lowest 8 meV/atom
   Mg: 10 to 12 Mg at 2.99–3.30 Å, 0 to 2 Zr at 3.11–3.15 Å, 0 to 2 Ni at 2.93–3.15 Å
   Zr: 12 Mg at 3.11–3.15 Å
   Ni: 12 Mg at 2.93–3.15 Å

* * *

Relaxed crystal structure (±5 kJ/mol per atom)

Zr3Ni
Space group P2_1/m (No. 11), 8 atoms in the conventional cell
Cell: a = 5.733 Å, b = 4.647 Å, c = 6.183 Å, β = 105.83 °
Zr ×2; neighbours 4 Ni at 2.57–3.40 Å, 11 Zr at 2.92–4.28 Å
Zr ×2; neighbours 4 Ni at 2.61–3.58 Å, 11 Zr at 3.07–4.28 Å
Zr ×2; neighbours 3 Ni at 2.65–3.06 Å, 12 Zr at 3.06–4.12 Å
Ni ×2; neighbours 11 Zr at 2.57–3.58 Å
Volume 79.2 Å³ per formula unit, formation energy -70 kJ/mol

* * *

Median bond lengths in relaxed crystals

| bond | neighbours | average length, median (Å) | average length, middle 80% (Å) | crystals | example |
| --- | --- | --- | --- | --- | --- |
| Zr–O | 2 | 2.26 | 1.99–2.33 | 6 | Zr3O |
| Zr–O | 4 | 2.04 | 1.97–2.14 | 7 | Mg2Zr14O5 |
| Zr–O | 5 | 2.03 | 2.00–2.14 | 24 | Rb2ZrO3 |
| Zr–O | 6 | 2.08 | 2.05–2.11 | 1127 | Na6Y4Zr4Si5S7O48 |
| Zr–O | 7 | 2.16 | 2.12–2.20 | 68 | Zr2Te4Br2O11 |
| Zr–O | 8 | 2.21 | 2.18–2.25 | 115 | PbZrH8C6O16 |

* * *

Mixtures of solids and their lowest-energy products at 0 K

ZrO2 + Sb2O5: no products of lower energy found
MnO + Tb2O3: no products of lower energy found
9 PbSe2 + 3 Rh2Se3 → 2 Se + 9 PbSe + 2 Rh3Se8   -289 ± 150 kJ/mol
ScCl3 + TbCl3: no products of lower energy found
InBr3 + EuBr3: no products of lower energy found
CuTe + Pb → Cu + PbTe   -42 ± 11 kJ/mol

* * *

ZrO2 + Hg: no products of lower energy found

3 Cs2O + 2 Nd -> 6 Cs + Nd2O3
Formation energies (eV): Cs2O -3.516; Nd 0.000; Cs 0.000; Nd2O3 -18.724.
ΔE = 6×(0.000) + 1×(-18.724) − 3×(-3.516) − 2×(0.000) ≈ -8.18 ± 0.2 eV

* * *

Median bond lengths in relaxed crystals

bond       neighbours  average length, median (Å)  average length, middle 80% (Å)  crystals  example
Zr(III)–O  6           2.16                        2.06–2.20                       11        GdZrO3

* * *

Reactions of solids, 0 K

ZrO2 + 2 EuO = Eu2ZrO4   −0.40 ± 0.12 eV
2 PbO + K2O = K2Pb2O3   −1.51 ± 0.12 eV
5 Ga2O3 + 3 Gd2O3 = 2 Gd3Ga5O12   −3.14 ± 0.7 eV
XeF4 + SbF5 = XeSbF9   −0.31 ± 0.08 eV